Crystal structures (computed, from a machine-learned potential, ±1.2 kcal/mol per atom)

MgLu2S4
Space group Pnma (No. 62), 28 atoms in the conventional cell
Cell: a = 12.358 Å, b = 3.751 Å, c = 12.956 Å
Lu ×4 at 0.6156 0.2500 0.4232; neighbours 6 S at 2.64–2.74 Å
Lu ×4 at 0.6413 0.2500 0.7959; neighbours 6 S at 2.60–2.73 Å
Mg ×4 at 0.6155 0.7500 0.0559; neighbours 5 S at 2.56–2.61 Å
S ×4 at 0.5138 0.7500 0.8838; neighbours 3 Mg at 2.56–2.59 Å, 2 Lu at 2.70 Å
S ×4 at 0.5288 0.2500 0.6177; neighbours 4 Lu at 2.64–2.74 Å
S ×4 at 0.7226 0.2500 0.2468; neighbours 3 Lu at 2.60–2.64 Å
S ×4 at 0.7580 0.7500 0.4838; neighbours 2 Mg at 2.61 Å, 3 Lu at 2.69–2.73 Å
Volume 150.2 Å³ per formula unit, formation energy -342 kcal/mol

---

RbMgF3
Space group Pm-3m (No. 221), 5 atoms in the conventional cell
Cell: a = 4.035 Å
Rb ×1 at 0.5000 0.5000 0.5000; neighbours 12 F at 2.85 Å
Mg ×1 at 0.0000 0.0000 0.0000; neighbours 6 F at 2.02 Å
F ×3 at 0.5000 0.0000 0.0000; neighbours 2 Mg at 2.02 Å, 4 Rb at 2.85 Å
Volume 65.7 Å³ per formula unit, formation energy -413 kcal/mol
Same arrangement of atoms: BaCuO3, EuTmO3, RbHgO3, EuTcO3

---

Na2LaTaSi2SO12
Space group Cc (No. 9), 76 atoms in the conventional cell
Cell: a = 14.185 Å, b = 9.162 Å, c = 9.040 Å, β = 117.94 °
Na ×4 at 0.1519 0.0629 0.7017; neighbours 7 O at 2.28–2.61 Å
Na ×4 at 0.3687 0.2077 0.5572; neighbours 6 O at 2.32–2.95 Å
La ×4 at 0.1214 0.2703 0.0707; neighbours 7 O at 2.22–2.90 Å
Ta ×4 at 0.3835 0.2553 0.9709; neighbours 6 O at 1.89–2.14 Å
Si ×4 at 0.4852 0.4790 0.7685; neighbours 4 O at 1.60–1.67 Å
Si ×4 at 0.3606 0.9384 0.7710; neighbours 4 O at 1.57–1.66 Å
S ×4 at 0.1394 0.3950 0.7014; neighbours 4 O at 1.44–1.54 Å
O ×4 at 0.1025 0.5133 0.7656; neighbours 1 S at 1.44 Å, 1 La at 2.75 Å
O ×4 at 0.0887 0.0590 0.9091; neighbours 1 Si at 1.60 Å, 1 La at 2.34 Å, 2 Na at 2.43–2.61 Å
O ×4 at 0.9678 0.3861 0.9234; neighbours 1 Si at 1.57 Å, 1 La at 2.22 Å, 1 Na at 2.40 Å
O ×4 at 0.3571 0.0980 0.0890; neighbours 1 Si at 1.66 Å, 1 Ta at 1.93 Å, 1 Na at 2.83 Å
O ×4 at 0.4046 0.3919 0.1413; neighbours 1 Si at 1.67 Å, 1 Ta at 1.90 Å
O ×4 at 0.5510 0.2112 0.1020; neighbours 1 S at 1.51 Å, 1 Ta at 2.14 Å, 1 Na at 2.44 Å
O ×4 at 0.2608 0.1370 0.2784; neighbours 1 Si at 1.60 Å, 2 Na at 2.28–2.35 Å, 1 La at 2.33 Å
O ×4 at 0.0141 0.1351 0.1624; neighbours 1 Si at 1.60 Å, 2 Na at 2.32–2.57 Å, 1 La at 2.39 Å
O ×4 at 0.1916 0.5567 0.1069; neighbours 1 S at 1.44 Å, 1 La at 2.77 Å
O ×4 at 0.2170 0.3013 0.8500; neighbours 1 S at 1.54 Å, 1 Ta at 2.13 Å, 1 Na at 2.50 Å, 1 La at 2.90 Å
O ×4 at 0.4176 0.3951 0.8496; neighbours 1 Si at 1.65 Å, 1 Ta at 1.89 Å, 1 Na at 2.95 Å
O ×4 at 0.3491 0.1176 0.7810; neighbours 1 Si at 1.66 Å, 1 Ta at 2.00 Å, 2 Na at 2.32–2.59 Å
Volume 259.5 Å³ per formula unit, formation energy -1194 kcal/mol

---

YbPtIn4
Space group Cmcm (No. 63), 24 atoms in the conventional cell
Cell: a = 4.402 Å, b = 16.448 Å, c = 7.471 Å
Yb ×4 at 0.5000 0.8708 0.7500; neighbours 13 In at 3.18–3.89 Å, 2 Pt at 3.23 Å, 2 Yb at 4.40 Å
In ×4 at 0.5000 0.5000 0.5000; neighbours 6 In at 3.01–3.07 Å, 4 Yb at 3.58 Å
In ×4 at 0.5000 0.9358 0.2500; neighbours 1 Pt at 2.67 Å, 8 In at 3.07–3.30 Å, 3 Yb at 3.18–3.89 Å
In ×8 at 0.5000 0.6818 0.9517; neighbours 3 Pt at 2.69–2.77 Å, 6 In at 3.01–3.30 Å, 3 Yb at 3.25–3.45 Å
Pt ×4 at 0.0000 0.7268 0.7500; neighbours 7 In at 2.67–2.77 Å, 2 Yb at 3.23 Å
Volume 135.2 Å³ per formula unit, formation energy -79 kcal/mol

---

YbAs3
Space group Pm-3m (No. 221), 4 atoms in the conventional cell
Cell: a = 4.291 Å
Yb ×1 at 0.5000 0.5000 0.5000; neighbours 12 As at 3.03 Å, 6 Yb at 4.29 Å
As ×3 at 0.5000 0.0000 0.0000; neighbours 4 Yb at 3.03 Å
Volume 79.0 Å³ per formula unit, formation energy -40 kcal/mol
Same arrangement of atoms: PuGe3, PaGe3

---

BaZr4SnO12
Space group Amm2 (No. 38), 36 atoms in the conventional cell
Cell: a = 8.609 Å, b = 8.108 Å, c = 7.604 Å
Ba ×2 at 0.0000 0.5000 0.0548; neighbours 10 O at 2.53–3.05 Å
Zr ×8 at 0.7287 0.2620 0.7472; neighbours 6 O at 1.97–2.34 Å
Sn ×2 at 0.5000 0.5000 0.4408; neighbours 6 O at 2.04–2.16 Å
O ×8 at 0.7887 0.7100 0.9955; neighbours 2 Zr at 1.97–2.03 Å, 1 Ba at 2.53 Å
O ×4 at 0.6572 0.5000 0.6553; neighbours 1 Sn at 2.12 Å, 2 Zr at 2.14 Å
O ×4 at 0.7077 0.5000 0.2803; neighbours 2 Zr at 2.15 Å, 1 Sn at 2.16 Å, 1 Ba at 3.05 Å
O ×4 at 0.5000 0.2312 0.8360; neighbours 1 Sn at 2.04 Å, 2 Zr at 2.10 Å
O ×4 at 0.0000 0.2873 0.7472; neighbours 2 Zr at 2.34 Å, 2 Ba at 2.75–2.91 Å
Volume 265.4 Å³ per formula unit, formation energy -1191 kcal/mol

---

MgAu4Se4Cl4O12
Space group P1 (No. 1), 25 atoms in the conventional cell
Cell: a = 4.599 Å, b = 9.976 Å, c = 10.294 Å, α = 100.81 °, β = 92.11 °, γ = 99.94 °
Mg ×1 at 0.8126 0.0132 0.7753; neighbours 3 O at 1.91–1.99 Å, 1 Cl at 2.50 Å
Au ×1 at 0.9520 0.5546 0.8217; neighbours 3 O at 1.98–2.01 Å, 1 Cl at 2.27 Å
Au ×1 at 0.1144 0.0029 0.0014; neighbours 2 O at 2.00–2.06 Å
Au ×1 at 0.9373 0.4629 0.2360; neighbours 3 O at 1.96–2.02 Å, 1 Cl at 2.25 Å
Au ×1 at 0.9865 0.9973 0.4655; neighbours 2 O at 1.96–2.01 Å, 2 Cl at 2.25–2.32 Å
Se ×1 at 0.2188 0.7852 0.6525; neighbours 3 O at 1.65–1.77 Å
Se ×1 at 0.8587 0.7241 0.0987; neighbours 3 O at 1.68–1.72 Å
Se ×1 at 0.2126 0.3346 0.9580; neighbours 3 O at 1.69–1.72 Å
Se ×1 at 0.6493 0.1598 0.2815; neighbours 3 O at 1.63–1.80 Å
Cl ×1 at 0.6678 0.5925 0.3680; neighbours 1 Au at 2.25 Å
Cl ×1 at 0.2564 0.4689 0.6724; neighbours 1 Au at 2.27 Å
Cl ×1 at 0.7193 0.1419 0.5958; neighbours 1 Au at 2.32 Å, 1 Mg at 2.50 Å
Cl ×1 at 0.2854 0.8615 0.3613; neighbours 1 Au at 2.25 Å
O ×1 at 0.4569 0.8803 0.7718; neighbours 1 Se at 1.65 Å, 1 Mg at 1.91 Å
O ×1 at 0.1975 0.3511 0.1236; neighbours 1 Se at 1.69 Å, 1 Au at 2.02 Å
O ×1 at 0.9391 0.7181 0.7401; neighbours 1 Se at 1.71 Å, 1 Au at 1.98 Å
O ×1 at 0.0712 0.1608 0.9035; neighbours 1 Se at 1.72 Å, 1 Mg at 1.97 Å, 1 Au at 2.06 Å
O ×1 at 0.9015 0.3884 0.9053; neighbours 1 Se at 1.72 Å, 1 Au at 1.99 Å
O ×1 at 0.1542 0.8210 0.0490; neighbours 1 Se at 1.68 Å, 1 Au at 2.00 Å
O ×1 at 0.6775 0.6300 0.9520; neighbours 1 Se at 1.72 Å, 1 Au at 2.01 Å
O ×1 at 0.8497 0.3236 0.3476; neighbours 1 Se at 1.73 Å, 1 Au at 1.96 Å
O ×1 at 0.0237 0.9180 0.6299; neighbours 1 Se at 1.77 Å, 1 Mg at 1.99 Å, 1 Au at 2.01 Å
O ×1 at 0.0740 0.6087 0.1350; neighbours 1 Se at 1.72 Å, 1 Au at 1.97 Å
O ×1 at 0.6377 0.1469 0.1213; neighbours 1 Se at 1.63 Å
O ×1 at 0.9432 0.0660 0.3007; neighbours 1 Se at 1.80 Å, 1 Au at 1.96 Å
Volume 455.7 Å³ per formula unit, formation energy -393 kcal/mol

---

Ca2Pb3As3ClO12
Space group P6_3/m (No. 176), 42 atoms in the conventional cell
Cell: a = 10.140 Å, c = 7.082 Å
Ca ×4 at 0.3333 0.6667 0.0068; neighbours 9 O at 2.40–2.85 Å
As ×6 at 0.0313 0.4225 0.7500; neighbours 4 O at 1.67–1.71 Å
Pb ×6 at 0.2601 0.0224 0.2500; neighbours 5 O at 2.36–2.61 Å, 2 Cl at 3.09 Å
Cl ×2 at 0.0000 0.0000 0.0000; neighbours 6 Pb at 3.09 Å
O ×12 at 0.2754 0.9099 0.9400; neighbours 1 As at 1.69 Å, 2 Pb at 2.51–2.61 Å, 1 Ca at 2.85 Å
O ×6 at 0.1441 0.6159 0.7500; neighbours 1 As at 1.71 Å, 1 Pb at 2.36 Å, 2 Ca at 2.50 Å
O ×6 at 0.4787 0.8467 0.2500; neighbours 1 As at 1.67 Å, 2 Ca at 2.40 Å
Volume 315.3 Å³ per formula unit, formation energy -952 kcal/mol
Same arrangement of atoms: Ca2Pb3P3ClO12


Crystal structures (±0.05 eV/atom)

CaCdMn9O10
Space group P1 (No. 1), 21 atoms in the conventional cell
Cell: a = 5.411 Å, b = 5.413 Å, c = 9.788 Å, α = 97.37 °, β = 94.31 °, γ = 107.26 °
Ca ×1 at 0.5785 0.8728 0.8954; neighbours 4 O at 2.13–2.34 Å
Mn ×1 at 0.6704 0.5217 0.4110; neighbours 6 O at 2.14–2.57 Å
Mn ×1 at 0.1232 0.9497 0.0686; neighbours 5 O at 2.11–2.20 Å
Mn ×1 at 0.5887 0.4170 0.0736; neighbours 5 O at 2.13–2.19 Å
Mn ×1 at 0.7034 0.0582 0.5511; neighbours 5 O at 2.02–2.26 Å
Mn ×1 at 0.6433 0.9732 0.2309; neighbours 6 O at 2.16–2.25 Å
Mn ×1 at 0.1353 0.4792 0.2227; neighbours 6 O at 2.15–2.34 Å
Mn ×1 at 0.2125 0.5674 0.5482; neighbours 5 O at 2.01–2.27 Å
Mn ×1 at 0.1708 0.0179 0.3852; neighbours 6 O at 2.12–2.27 Å
Mn ×1 at 0.2488 0.0975 0.7006; neighbours 4 O at 2.03–2.13 Å
Cd ×1 at 0.0153 0.4243 0.8761; neighbours 3 O at 2.49–2.56 Å
O ×1 at 0.8511 0.1763 0.0714; neighbours 4 Mn at 2.18–2.21 Å, 1 Ca at 2.30 Å, 1 Cd at 2.54 Å
O ×1 at 0.9176 0.2780 0.3966; neighbours 6 Mn at 2.14–2.34 Å
O ×1 at 0.3891 0.2270 0.2296; neighbours 6 Mn at 2.13–2.33 Å
O ×1 at 0.4338 0.2969 0.5454; neighbours 5 Mn at 2.12–2.22 Å
O ×1 at 0.8928 0.7276 0.2115; neighbours 6 Mn at 2.15–2.57 Å
O ×1 at 0.4748 0.8596 0.6798; neighbours 3 Mn at 2.01 Å, 1 Ca at 2.13 Å
O ×1 at 0.3131 0.1436 0.9138; neighbours 3 Mn at 2.06–2.15 Å, 1 Ca at 2.34 Å, 1 Cd at 2.56 Å
O ×1 at 0.3624 0.6840 0.0666; neighbours 4 Mn at 2.16–2.23 Å, 1 Ca at 2.29 Å, 1 Cd at 2.49 Å
O ×1 at 0.4248 0.7632 0.3806; neighbours 6 Mn at 2.15–2.27 Å
O ×1 at 0.9692 0.8341 0.5412; neighbours 5 Mn at 2.12–2.23 Å
Volume 269.6 Å³ per formula unit, formation energy -1.890 eV/atom

---

TaTc
Space group Pm-3m (No. 221), 2 atoms in the conventional cell
Cell: a = 3.162 Å
Ta ×1 at 0.0000 0.0000 0.0000; neighbours 8 Tc at 2.74 Å, 6 Ta at 3.16 Å
Tc ×1 at 0.5000 0.5000 0.5000; neighbours 8 Ta at 2.74 Å, 6 Tc at 3.16 Å
Volume 31.6 Å³ per formula unit, formation energy -0.548 eV/atom

---

Fe2S3O12
Space group R-3 (No. 148), 102 atoms in the conventional cell
Cell: a = 8.182 Å, c = 22.190 Å
Fe ×6 at 0.0000 0.0000 0.1441; neighbours 6 O at 1.98 Å
Fe ×6 at 0.3333 0.6667 0.0167; neighbours 6 O at 1.98 Å
S ×18 at 0.2907 0.2883 0.2507; neighbours 4 O at 1.46 Å
O ×18 at 0.1957 0.2057 0.1936; neighbours 1 S at 1.46 Å, 1 Fe at 1.98 Å
O ×18 at 0.2258 0.1430 0.2979; neighbours 1 S at 1.47 Å, 1 Fe at 1.99 Å
O ×18 at 0.4943 0.3685 0.2437; neighbours 1 S at 1.46 Å, 1 Fe at 1.98 Å
O ×18 at 0.2491 0.4375 0.2669; neighbours 1 S at 1.47 Å, 1 Fe at 1.98 Å
Volume 214.4 Å³ per formula unit, formation energy -1.605 eV/atom

---

SrMg
Space group P-3m1 (No. 164), 4 atoms in the conventional cell
Cell: a = 4.055 Å, c = 11.185 Å
Sr ×2 at 0.6667 0.3333 0.1588; neighbours 3 Mg at 3.62 Å, 9 Sr at 4.06–4.25 Å
Mg ×2 at 0.3333 0.6667 0.4053; neighbours 3 Mg at 3.16 Å, 3 Sr at 3.62 Å
Volume 79.6 Å³ per formula unit, formation energy 0.148 eV/atom

---

KZnPO4
Space group P6_3 (No. 173), 168 atoms in the conventional cell
Cell: a = 18.102 Å, c = 8.443 Å
K ×6 at 0.9981 0.5239 0.4421; neighbours 7 O at 2.62–3.36 Å
K ×6 at 0.3309 0.1394 0.9179; neighbours 9 O at 2.62–3.48 Å
K ×6 at 0.3322 0.1805 0.4367; neighbours 8 O at 2.65–3.51 Å
K ×2 at 0.6667 0.3333 0.9141; neighbours 12 O at 2.74–3.46 Å
K ×2 at 0.3333 0.6667 0.9190; neighbours 12 O at 2.80–3.34 Å
K ×2 at 0.0000 0.0000 0.4568; neighbours 9 O at 2.77–3.07 Å
Zn ×6 at 0.6634 0.6651 0.6107; neighbours 4 O at 1.91–1.96 Å
Zn ×6 at 0.3339 0.5024 0.7471; neighbours 4 O at 1.93–1.95 Å
Zn ×6 at 0.0117 0.1652 0.2400; neighbours 4 O at 1.93–1.95 Å
Zn ×6 at 0.3270 0.8300 0.2516; neighbours 4 O at 1.93–1.95 Å
P ×6 at 0.8397 0.0128 0.1294; neighbours 4 O at 1.53 Å
P ×6 at 0.6706 0.1717 0.1349; neighbours 4 O at 1.53–1.55 Å
P ×6 at 0.8345 0.3424 0.6351; neighbours 4 O at 1.53 Å
P ×6 at 0.0039 0.6749 0.7076; neighbours 4 O at 1.51–1.54 Å
O ×6 at 0.3069 0.9143 0.1516; neighbours 1 P at 1.54 Å, 1 Zn at 1.93 Å, 3 K at 2.69–3.48 Å
O ×6 at 0.2621 0.0239 0.1409; neighbours 1 P at 1.53 Å, 1 Zn at 1.93 Å, 3 K at 2.62–3.51 Å
O ×6 at 0.0478 0.1268 0.7311; neighbours 1 P at 1.54 Å, 1 Zn at 1.93 Å, 2 K at 2.77–3.07 Å
O ×6 at 0.5238 0.7120 0.4705; neighbours 1 P at 1.54 Å, 1 Zn at 1.95 Å, 2 K at 2.70–3.16 Å
O ×6 at 0.8673 0.4199 0.7461; neighbours 1 P at 1.54 Å, 1 Zn at 1.93 Å, 3 K at 2.69–3.46 Å
O ×6 at 0.1800 0.1336 0.9604; neighbours 1 P at 1.53 Å, 1 Zn at 1.94 Å, 2 K at 2.70–2.93 Å
O ×6 at 0.7052 0.5884 0.6730; neighbours 1 P at 1.54 Å, 1 Zn at 1.96 Å, 2 K at 2.68–3.01 Å
O ×6 at 0.0693 0.6533 0.6370; neighbours 1 P at 1.54 Å, 1 Zn at 1.93 Å, 2 K at 2.62–3.06 Å
O ×6 at 0.8796 0.7946 0.6329; neighbours 1 P at 1.53 Å, 1 Zn at 1.95 Å, 2 K at 2.65–3.11 Å
O ×6 at 0.7914 0.4021 0.1419; neighbours 1 P at 1.53 Å, 1 Zn at 1.93 Å, 2 K at 2.74–3.05 Å
O ×6 at 0.5446 0.6194 0.6689; neighbours 1 P at 1.55 Å, 1 Zn at 1.94 Å, 2 K at 2.77–2.97 Å
O ×6 at 0.2583 0.7848 0.7588; neighbours 1 P at 1.54 Å, 1 Zn at 1.94 Å, 2 K at 2.68–3.34 Å
O ×6 at 0.0110 0.6800 0.8864; neighbours 1 P at 1.51 Å, 1 Zn at 1.91 Å, 1 K at 3.09 Å
O ×6 at 0.7371 0.7791 0.6956; neighbours 1 P at 1.54 Å, 1 Zn at 1.95 Å, 3 K at 2.68–3.43 Å
O ×6 at 0.1489 0.6243 0.9642; neighbours 1 P at 1.53 Å, 1 Zn at 1.95 Å, 2 K at 2.68–3.05 Å
O ×6 at 0.5438 0.2615 0.6584; neighbours 1 P at 1.53 Å, 1 Zn at 1.94 Å, 2 K at 2.80–2.90 Å
Volume 99.8 Å³ per formula unit, formation energy -2.464 eV/atom

---

Mg2CuZn
Space group Fm-3m (No. 225), 16 atoms in the conventional cell
Cell: a = 6.398 Å
Mg ×8 at 0.7500 0.7500 0.7500; neighbours 4 Zn at 2.77 Å, 4 Cu at 2.77 Å, 6 Mg at 3.20 Å
Zn ×4 at 0.0000 0.5000 0.0000; neighbours 8 Mg at 2.77 Å
Cu ×4 at 0.5000 0.0000 0.5000; neighbours 8 Mg at 2.77 Å
Volume 65.5 Å³ per formula unit, formation energy -0.062 eV/atom